Lowest-energy products of mixtures of solids, 0 K (computed)

Er2S3 + Sn: no products of lower energy found
MoO3 + As2O5: no products of lower energy found
TaBr5 + RhBr3: no products of lower energy found

RuSe2 + BeSe: no products of lower energy found
TiI4 + GeI4: no products of lower energy found
GaI3 + HoI3: no products of lower energy found
Y2O3 + PuO2: no products of lower energy found

Sm2Se3 + Pm2Se3: no products of lower energy found
PrF3 + Pb: no products of lower energy found
HgF2 + CuF2: no products of lower energy found
GeF4 + TiF4: no products of lower energy found

Sc2O3 + MoO2: no products of lower energy found

ErI3 + BI3: no products of lower energy found

SrF2 + KF: no products of lower energy found

PdSe2 + 2 Ba -> Pd + 2 BaSe
Formation energies (kJ/mol): PdSe2 -94; Ba 0; Pd 0; BaSe -462.
ΔE = 1×(0) + 2×(-462) − 1×(-94) − 2×(0) = -830 ± 18 kJ/mol

TbCl3 + AuCl3: no products of lower energy found

LaCl3 + CdCl2: no products of lower energy found

GeBr4 + 4 Li -> Ge + 4 LiBr
Formation energies (kJ/mol): GeBr4 -345.2; Li 0.0; Ge 0.0; LiBr -344.7.
ΔE = 1×(0.0) + 4×(-344.7) − 1×(-345.2) − 4×(0.0) ≈ -1034 ± 17 kJ/mol

CdS + FeS: no products of lower energy found
BF3 + ScF3: no products of lower energy found
CaBr2 + GeBr4: no products of lower energy found
AgBr + TaBr5: no products of lower energy found
9 PtSe2 + 18 Pb -> 4 PtPb + 14 PbSe + Pt5Se4   -765 ± 150 kJ/mol
HfF4 + PbF4: no products of lower energy found
3 HfF4 + 4 U -> 3 Hf + 4 UF3   -202 ± 40 kJ/mol
6 PdF4 + 4 U -> 3 Pd + 3 PdF2 + 2 U2F9   -5888 ± 60 kJ/mol